# Relaxed crystal structure (calculated, machine-learned potential, ±0.03 eV/atom)

### BaSr7Co5Cu3O20
Space group P1 (No. 1), 144 atoms in the conventional cell
Cell: a = 10.885 Å, b = 10.896 Å, c = 17.689 Å, α = 107.70 °, β = 107.83 °, γ = 90.16 °
Ba: neighbours 9 to 10 O at 2.60–3.11 Å
Sr: neighbours 9 to 10 O at 2.40–3.36 Å
Co: neighbours 4 to 6 O at 1.72–2.37 Å
Cu: neighbours 4 O at 1.83–2.02 Å
O: neighbours 0 to 2 Co at 1.72–2.37 Å, 1 to 4 Sr at 2.40–3.36 Å, 0 to 3 Ba at 2.60–3.11 Å, 0 to 2 Cu at 1.83–2.02 Å
Volume 473.0 Å³ per formula unit, formation energy -1.936 eV/atom

* * *

# Relaxed crystal structures (±1.2 kcal/mol per atom)

### Lu7Pd2Te2
Space group Imm2 (No. 44), 22 atoms in the conventional cell
Cell: a = 3.864 Å, b = 15.162 Å, c = 9.410 Å
Lu ×4 at 0.0000 0.8151 0.3732; neighbours 3 Pd at 2.79–3.09 Å, 1 Te at 3.10 Å, 10 Lu at 3.44–3.86 Å
Lu ×2 at 0.0000 0.5000 0.9974; neighbours 3 Te at 3.15–3.22 Å, 12 Lu at 3.60–4.37 Å, 2 Pd at 3.66 Å
Lu ×4 at 0.0000 0.3703 0.5829; neighbours 2 Pd at 2.80 Å, 3 Te at 3.02–3.10 Å, 10 Lu at 3.44–4.37 Å
Lu ×4 at 0.5000 0.6423 0.2321; neighbours 3 Pd at 2.85–3.67 Å, 2 Te at 3.07 Å, 11 Lu at 3.44–4.32 Å
Te ×2 at 0.0000 0.5000 0.3394; neighbours 7 Lu at 3.02–3.22 Å
Te ×2 at 0.5000 0.5000 0.7331; neighbours 8 Lu at 3.10–3.15 Å
Pd ×4 at 0.5000 0.7629 0.5701; neighbours 9 Lu at 2.79–3.67 Å
Volume 275.7 Å³ per formula unit, formation energy -229 kcal/mol

### ZrH27C8N2Cl5O2
Space group P2_12_12_1 (No. 19), 180 atoms in the conventional cell
Cell: a = 7.061 Å, b = 14.159 Å, c = 18.953 Å
Zr ×4 at 0.7120 0.0259 0.8537; neighbours 2 O at 1.88–2.26 Å, 4 Cl at 2.49 Å
H ×4 at 0.9466 0.9603 0.9660; neighbours 1 O at 0.99 Å
H ×4 at 0.7798 0.1365 0.6032; neighbours 1 N at 1.04 Å
H ×4 at 0.4132 0.4308 0.9037; neighbours 1 N at 1.04 Å
H ×4 at 0.0771 0.0792 0.6455; neighbours 1 C at 1.09 Å
H ×4 at 0.1902 0.1767 0.6030; neighbours 1 C at 1.09 Å
H ×4 at 0.0707 0.0888 0.5519; neighbours 1 C at 1.09 Å
H ×4 at 0.8921 0.1844 0.7171; neighbours 1 C at 1.09 Å
H ×4 at 0.7460 0.2714 0.6758; neighbours 1 C at 1.09 Å
H ×4 at 0.9975 0.2853 0.6763; neighbours 1 C at 1.09 Å
H ×4 at 0.7392 0.2846 0.5506; neighbours 1 C at 1.09 Å
H ×4 at 0.8764 0.2066 0.4970; neighbours 1 C at 1.09 Å
H ×4 at 0.9904 0.2975 0.5466; neighbours 1 C at 1.09 Å
H ×4 at 0.1931 0.9588 0.8494; neighbours 1 C at 1.09 Å
H ×4 at 0.2437 0.9488 0.9410; neighbours 1 C at 1.09 Å
H ×4 at 0.1936 0.0611 0.9037; neighbours 1 C at 1.09 Å
H ×4 at 0.2357 0.1074 0.7729; neighbours 1 C at 1.09 Å
H ×4 at 0.3979 0.0852 0.7024; neighbours 1 C at 1.09 Å
H ×4 at 0.4075 0.1935 0.7485; neighbours 1 C at 1.09 Å
H ×4 at 0.2186 0.3195 0.8386; neighbours 1 C at 1.09 Å
H ×4 at 0.2119 0.3021 0.9315; neighbours 1 C at 1.09 Å
H ×4 at 0.3549 0.2268 0.8778; neighbours 1 C at 1.09 Å
H ×4 at 0.6891 0.4208 0.8362; neighbours 1 C at 1.09 Å
H ×4 at 0.4847 0.3921 0.7849; neighbours 1 C at 1.09 Å
H ×4 at 0.6373 0.3006 0.8172; neighbours 1 C at 1.09 Å
H ×4 at 0.6946 0.3870 0.9602; neighbours 1 C at 1.09 Å
H ×4 at 0.6367 0.2659 0.9454; neighbours 1 C at 1.09 Å
H ×4 at 0.4914 0.3370 0.0018; neighbours 1 C at 1.09 Å
C ×4 at 0.0714 0.1279 0.6013; neighbours 3 H at 1.09 Å, 1 N at 1.48 Å
C ×4 at 0.8813 0.2347 0.6740; neighbours 3 H at 1.09 Å, 1 N at 1.48 Å
C ×4 at 0.8735 0.2477 0.5455; neighbours 3 H at 1.09 Å, 1 N at 1.48 Å
C ×4 at 0.1612 0.9861 0.9015; neighbours 3 H at 1.09 Å, 1 O at 1.44 Å
C ×4 at 0.3802 0.1179 0.7540; neighbours 3 H at 1.09 Å, 1 O at 1.41 Å
C ×4 at 0.2996 0.2980 0.8845; neighbours 3 H at 1.09 Å, 1 N at 1.48 Å
C ×4 at 0.5764 0.3696 0.8278; neighbours 3 H at 1.09 Å, 1 N at 1.48 Å
C ×4 at 0.5801 0.3362 0.9548; neighbours 3 H at 1.09 Å, 1 N at 1.48 Å
N ×4 at 0.8933 0.1828 0.6063; neighbours 1 H at 1.04 Å, 3 C at 1.48 Å
N ×4 at 0.4620 0.3633 0.8933; neighbours 1 H at 1.04 Å, 3 C at 1.48 Å
Cl ×4 at 0.8979 0.1756 0.8566; neighbours 1 Zr at 2.49 Å
Cl ×4 at 0.5909 0.8610 0.8648; neighbours 1 Zr at 2.50 Å
Cl ×4 at 0.8938 0.9752 0.7475; neighbours 1 Zr at 2.49 Å
Cl ×4 at 0.5883 0.0642 0.9733; neighbours 1 Zr at 2.49 Å
Cl ×4 at 0.9719 0.9261 0.0696
O ×4 at 0.5093 0.0777 0.8019; neighbours 1 C at 1.41 Å, 1 Zr at 1.88 Å
O ×4 at 0.9633 0.9709 0.9149; neighbours 1 H at 0.99 Å, 1 C at 1.44 Å, 1 Zr at 2.26 Å
Volume 473.7 Å³ per formula unit, formation energy -578 kcal/mol

### Dy3Pd8Sb4
Space group Fm-3m (No. 225), 120 atoms in the conventional cell
Cell: a = 13.052 Å
Dy ×24 at 0.7737 0.0000 0.0000; neighbours 6 Sb at 2.95–3.57 Å, 8 Pd at 2.98–3.19 Å, 4 Dy at 4.18 Å
Sb ×4 at 0.0000 0.5000 0.0000; neighbours 8 Pd at 2.69 Å, 6 Dy at 3.57 Å
Sb ×24 at 0.0000 0.7500 0.2500; neighbours 8 Pd at 2.66–2.87 Å, 4 Dy at 3.28 Å
Sb ×4 at 0.0000 0.0000 0.0000; neighbours 6 Dy at 2.95 Å
Pd ×32 at 0.6189 0.1189 0.1189; neighbours 4 Sb at 2.69–2.87 Å, 6 Pd at 2.93–3.10 Å, 3 Dy at 2.98 Å
Pd ×32 at 0.8321 0.3321 0.3321; neighbours 3 Sb at 2.66 Å, 6 Pd at 2.93–3.03 Å, 3 Dy at 3.19 Å
Volume 278.0 Å³ per formula unit, formation energy -332 kcal/mol